Polymorphs of NaNd3MnTi3O12 (calculated, from a machine-learned potential, ±7 meV/atom)

A) P1, 234.5 Å³ per formula unit, relative energy 0 meV/atom
   Na: 8 O at 2.29–2.86 Å
   Nd: 10 O at 2.30–3.31 Å
   Ti: 6 O at 1.83–2.15 Å
   Mn: 6 O at 2.08–2.15 Å
   O: 1 to 2 Ti at 1.83–2.15 Å, 2 to 4 Nd at 2.30–3.31 Å, 0 to 1 Na at 2.29–2.86 Å, 0 to 1 Mn at 2.08–2.15 Å
B) P2_1, 233.3 Å³ per formula unit, relative energy 21 meV/atom
   Na: 9 O at 2.31–3.04 Å
   Nd: 10 to 11 O at 2.24–3.33 Å
   Ti: 6 O at 1.84–2.15 Å
   Mn: 6 O at 2.03–2.19 Å
   O: 0 to 2 Ti at 1.84–2.15 Å, 0 to 2 Mn at 2.03–2.19 Å, 2 to 4 Nd at 2.24–3.33 Å, 0 to 2 Na at 2.31–3.04 Å